# Crystal structure (computed, machine-learned potential, ±5 kJ/mol per atom)

MoP
Space group F-43m (No. 216), 8 atoms in the conventional cell
Cell: a = 5.386 Å
Mo ×4 at 0.0000 0.0000 0.0000
P ×4 at 0.2500 0.7500 0.7500
Volume 39.1 Å³ per formula unit, formation energy 69 kJ/mol
Same arrangement of atoms: ZrC, PdC, AgC, IrC